Relaxed crystal structures (calculated, machine-learned potential, ±0.05 eV/atom)

RbBaHSiO4
Space group P2_1 (No. 4), 16 atoms in the conventional cell
Cell: a = 5.868 Å, b = 8.110 Å, c = 5.938 Å, β = 118.05 °
Rb ×2 at 0.3663 0.2286 0.7108; neighbours 10 O at 2.76–3.53 Å
Ba ×2 at 0.0153 0.4832 0.0053; neighbours 6 O at 2.61–2.83 Å
Si ×2 at 0.6958 0.2463 0.3767; neighbours 4 O at 1.61–1.72 Å
H ×2 at 0.5150 0.0126 0.4485; neighbours 1 O at 0.99 Å
O ×2 at 0.8489 0.2415 0.2112; neighbours 1 Si at 1.61 Å, 2 Ba at 2.72–2.76 Å, 2 Rb at 2.99–3.09 Å
O ×2 at 0.8833 0.2349 0.6816; neighbours 1 Si at 1.62 Å, 2 Ba at 2.63 Å, 2 Rb at 2.76–3.12 Å
O ×2 at 0.4934 0.3983 0.3065; neighbours 1 Si at 1.62 Å, 1 Ba at 2.61 Å, 3 Rb at 2.82–3.53 Å
O ×2 at 0.5086 0.0717 0.2997; neighbours 1 H at 0.99 Å, 1 Si at 1.72 Å, 1 Ba at 2.83 Å, 3 Rb at 2.89–3.43 Å
Volume 124.7 Å³ per formula unit, formation energy −2.667 eV/atom

---

BaMoSeO6
Space group P2_1/c (No. 14), 36 atoms in the conventional cell
Cell: a = 6.199 Å, b = 10.165 Å, c = 8.325 Å, β = 95.13 °
Ba ×4 at 0.7696 0.3098 0.4872; neighbours 12 O at 2.75–3.61 Å
Mo ×4 at 0.2743 0.0793 0.7330; neighbours 6 O at 1.75–2.23 Å
Se ×4 at 0.2080 0.1026 0.3239; neighbours 3 O at 1.69–1.71 Å
O ×4 at 0.3194 0.4102 0.4440; neighbours 1 Mo at 1.76 Å, 3 Ba at 2.96–3.61 Å
O ×4 at 0.5101 0.1541 0.6737; neighbours 1 Mo at 1.76 Å, 2 Ba at 2.82–2.96 Å
O ×4 at 0.8957 0.6131 0.9960; neighbours 1 Se at 1.69 Å, 1 Mo at 2.12 Å, 1 Ba at 2.88 Å
O ×4 at 0.6851 0.0883 0.3015; neighbours 1 Mo at 1.75 Å, 2 Ba at 2.75–2.91 Å
O ×4 at 0.0598 0.9834 0.2233; neighbours 1 Se at 1.70 Å, 1 Mo at 2.23 Å, 2 Ba at 2.76–3.30 Å
O ×4 at 0.9175 0.7393 0.2586; neighbours 1 Se at 1.71 Å, 1 Mo at 2.20 Å, 2 Ba at 2.79–3.03 Å
Volume 130.6 Å³ per formula unit, formation energy −2.114 eV/atom

---

La2Rh5B4
Space group Fmmm (No. 69), 44 atoms in the conventional cell
Cell: a = 5.498 Å, b = 9.956 Å, c = 11.304 Å
La ×8 at 0.0000 0.0000 0.8577; neighbours 8 B at 3.03–3.38 Å, 11 Rh at 3.09–4.04 Å, 3 La at 3.22–3.67 Å
B ×16 at 0.0000 0.1612 0.6300; neighbours 5 Rh at 2.12–2.20 Å, 4 La at 3.03–3.38 Å
Rh ×8 at 0.2500 0.2500 0.7500; neighbours 4 B at 2.12 Å, 4 Rh at 2.75–2.83 Å, 4 La at 3.09 Å
Rh ×8 at 0.7500 0.2500 0.0000; neighbours 4 B at 2.20 Å, 6 Rh at 2.75–2.84 Å, 4 La at 3.27 Å
Rh ×4 at 0.0000 0.5000 0.0000; neighbours 4 B at 2.18 Å, 4 Rh at 2.84 Å, 6 La at 3.19–4.04 Å
Volume 154.7 Å³ per formula unit, formation energy −0.683 eV/atom

---

BaMg14HfO16
Space group Pm (No. 6), 32 atoms in the conventional cell
Cell: a = 8.256 Å, b = 4.110 Å, c = 11.183 Å, β = 91.69 °
Ba ×1 at 0.0134 0.5000 0.0575; neighbours 5 O at 2.52–2.89 Å
Hf ×1 at 0.5146 0.5000 0.9551; neighbours 5 O at 2.00–2.70 Å
Mg ×1 at 0.9952 0.5000 0.5253; neighbours 6 O at 2.02–2.35 Å
Mg ×1 at 0.4971 0.5000 0.5228; neighbours 6 O at 2.05–2.13 Å
Mg ×1 at 0.7757 0.0000 0.8947; neighbours 5 O at 1.97–2.19 Å
Mg ×1 at 0.2458 0.0000 0.8962; neighbours 5 O at 1.97–2.20 Å
Mg ×1 at 0.7438 0.0000 0.5202; neighbours 6 O at 2.05–2.20 Å
Mg ×1 at 0.2477 0.0000 0.5217; neighbours 6 O at 2.04–2.20 Å
Mg ×1 at 0.0035 0.0000 0.7137; neighbours 6 O at 2.05–2.39 Å
Mg ×1 at 0.5035 0.0000 0.7115; neighbours 6 O at 2.06–2.22 Å
Mg ×1 at 0.9874 0.0000 0.3395; neighbours 5 O at 2.03–2.07 Å
Mg ×1 at 0.4889 0.0000 0.3232; neighbours 5 O at 2.06–2.27 Å
Mg ×1 at 0.7570 0.5000 0.7127; neighbours 6 O at 2.04–2.19 Å
Mg ×1 at 0.2503 0.5000 0.7139; neighbours 6 O at 2.04–2.22 Å
Mg ×1 at 0.7321 0.5000 0.3291; neighbours 5 O at 2.02–2.17 Å
Mg ×1 at 0.2447 0.5000 0.3375; neighbours 5 O at 2.01–2.11 Å
O ×1 at 0.0035 0.5000 0.7057; neighbours 5 Mg at 2.02–2.06 Å
O ×1 at 0.5032 0.5000 0.7134; neighbours 5 Mg at 2.06–2.13 Å, 1 Hf at 2.70 Å
O ×1 at 0.9897 0.5000 0.3152; neighbours 5 Mg at 2.07–2.35 Å, 1 Ba at 2.89 Å
O ×1 at 0.4877 0.5000 0.3396; neighbours 5 Mg at 2.01–2.06 Å
O ×1 at 0.7554 0.0000 0.7170; neighbours 6 Mg at 1.99–2.20 Å
O ×1 at 0.2520 0.0000 0.7181; neighbours 6 Mg at 1.99–2.20 Å
O ×1 at 0.7405 0.0000 0.3340; neighbours 5 Mg at 2.04–2.08 Å
O ×1 at 0.2358 0.0000 0.3309; neighbours 5 Mg at 2.06–2.13 Å
O ×1 at 0.0118 0.0000 0.9271; neighbours 3 Mg at 1.97–2.39 Å, 2 Ba at 2.52 Å
O ×1 at 0.5118 0.0000 0.9101; neighbours 2 Hf at 2.12 Å, 3 Mg at 2.19–2.22 Å
O ×1 at 0.9966 0.0000 0.5212; neighbours 6 Mg at 2.03–2.15 Å
O ×1 at 0.4954 0.0000 0.5266; neighbours 6 Mg at 2.04–2.27 Å
O ×1 at 0.7472 0.5000 0.9082; neighbours 1 Hf at 2.00 Å, 3 Mg at 2.07–2.19 Å, 1 Ba at 2.72 Å
O ×1 at 0.2767 0.5000 0.9119; neighbours 1 Hf at 2.01 Å, 3 Mg at 2.08–2.22 Å, 1 Ba at 2.75 Å
O ×1 at 0.7478 0.5000 0.5230; neighbours 6 Mg at 2.04–2.17 Å
O ×1 at 0.2441 0.5000 0.5235; neighbours 6 Mg at 2.06–2.13 Å
Volume 379.3 Å³ per formula unit, formation energy −2.937 eV/atom

---

K2MgH4I4O14
Space group C2 (No. 5), 50 atoms in the conventional cell
Cell: a = 13.701 Å, b = 7.688 Å, c = 8.223 Å, β = 126.71 °
K ×2 at 0.0000 0.8711 0.5000; neighbours 8 O at 2.74–2.86 Å
K ×2 at 0.0000 0.3418 0.5000; neighbours 8 O at 2.68–3.16 Å
Mg ×2 at 0.0000 0.4154 0.0000; neighbours 6 O at 2.00–2.15 Å
H ×4 at 0.0476 0.0834 0.1231; neighbours 1 O at 0.98 Å
H ×4 at 0.0456 0.7508 0.9666; neighbours 1 O at 0.98 Å
I ×4 at 0.7613 0.6000 0.0099; neighbours 3 O at 1.80–1.82 Å
I ×4 at 0.2215 0.5902 0.4599; neighbours 3 O at 1.80–1.82 Å
O ×2 at 0.0000 0.6806 0.0000; neighbours 2 H at 0.98 Å, 1 Mg at 2.04 Å
O ×4 at 0.6823 0.6131 0.7394; neighbours 1 I at 1.80 Å, 2 K at 2.71–2.77 Å
O ×4 at 0.8779 0.4398 0.0819; neighbours 1 I at 1.81 Å, 1 Mg at 2.15 Å, 1 K at 2.88 Å
O ×4 at 0.8663 0.9894 0.6442; neighbours 1 I at 1.80 Å, 1 K at 2.86 Å
O ×2 at 0.0000 0.1548 0.0000; neighbours 2 H at 0.98 Å, 1 Mg at 2.00 Å
O ×4 at 0.1408 0.3973 0.3095; neighbours 1 I at 1.82 Å, 1 Mg at 2.09 Å, 1 K at 3.16 Å
O ×4 at 0.8569 0.7923 0.0893; neighbours 1 I at 1.82 Å, 1 K at 2.78 Å
O ×4 at 0.6563 0.1011 0.5961; neighbours 1 I at 1.80 Å, 2 K at 2.68–2.74 Å
Volume 347.2 Å³ per formula unit, formation energy −1.077 eV/atom

---

MgAu4Se4Cl4O12
Space group P1 (No. 1), 25 atoms in the conventional cell
Cell: a = 4.238 Å, b = 9.937 Å, c = 11.055 Å, α = 89.55 °, β = 83.93 °, γ = 86.33 °
Mg ×1 at 0.9058 0.5857 0.3715; neighbours 1 O at 1.99 Å, 3 Cl at 2.35–2.45 Å
Au ×1 at 0.0057 0.4112 0.1828; neighbours 2 O at 2.03–2.08 Å
Au ×1 at 0.9561 0.0021 0.9797; neighbours 4 O at 1.95–2.01 Å
Au ×1 at 0.0065 0.5985 0.8525; neighbours 3 O at 1.95–2.03 Å, 1 Cl at 2.25 Å
Au ×1 at 0.0419 0.9859 0.4775; neighbours 2 O at 1.97–2.00 Å, 2 Cl at 2.25–2.31 Å
Se ×1 at 0.3009 0.1077 0.2160; neighbours 3 O at 1.67–1.76 Å
Se ×1 at 0.7162 0.3000 0.9112; neighbours 3 O at 1.63–1.78 Å
Se ×1 at 0.1916 0.7300 0.1037; neighbours 3 O at 1.69–1.74 Å
Se ×1 at 0.7459 0.8779 0.7386; neighbours 3 O at 1.70–1.72 Å
Cl ×1 at 0.7134 0.5445 0.7040; neighbours 1 Au at 2.25 Å
Cl ×1 at 0.3941 0.5155 0.4425; neighbours 2 Mg at 2.35–2.37 Å
Cl ×1 at 0.7302 0.8051 0.4625; neighbours 1 Au at 2.31 Å, 1 Mg at 2.45 Å
Cl ×1 at 0.3337 0.1660 0.4896; neighbours 1 Au at 2.25 Å
O ×1 at 0.3064 0.0224 0.0818; neighbours 1 Se at 1.71 Å, 1 Au at 1.98 Å
O ×1 at 0.3090 0.6387 0.9768; neighbours 1 Se at 1.69 Å, 1 Au at 2.03 Å
O ×1 at 0.9757 0.2124 0.2221; neighbours 1 Se at 1.67 Å, 1 Au at 2.03 Å
O ×1 at 0.8724 0.8244 0.0612; neighbours 1 Se at 1.70 Å, 1 Au at 2.01 Å
O ×1 at 0.9626 0.6205 0.1934; neighbours 1 Se at 1.74 Å, 1 Mg at 1.99 Å, 1 Au at 2.08 Å
O ×1 at 0.0307 0.1741 0.8979; neighbours 1 Se at 1.76 Å, 1 Au at 1.95 Å
O ×1 at 0.5567 0.2880 0.0509; neighbours 1 Se at 1.63 Å
O ×1 at 0.0686 0.7815 0.7801; neighbours 1 Se at 1.72 Å, 1 Au at 2.00 Å
O ×1 at 0.1295 0.9744 0.2995; neighbours 1 Se at 1.76 Å, 1 Au at 1.97 Å
O ×1 at 0.9978 0.4212 0.9295; neighbours 1 Se at 1.78 Å, 1 Au at 1.95 Å
O ×1 at 0.6303 0.9670 0.8679; neighbours 1 Se at 1.70 Å, 1 Au at 2.00 Å
O ×1 at 0.9656 0.9951 0.6592; neighbours 1 Se at 1.72 Å, 1 Au at 2.00 Å
Volume 462.0 Å³ per formula unit, formation energy −0.666 eV/atom

---

LiCu6La14O28
Space group P-1 (No. 2), 98 atoms in the conventional cell
Cell: a = 7.053 Å, b = 11.600 Å, c = 16.905 Å, α = 77.09 °, β = 83.26 °, γ = 74.61 °
Li ×1 at 0.5000 0.0000 0.5000; neighbours 6 O at 1.90–2.36 Å
Li ×1 at 0.5000 0.0000 0.0000; neighbours 6 O at 1.90–2.36 Å
La ×2 at 0.9252 0.8489 0.5517; neighbours 9 O at 2.39–2.92 Å
La ×2 at 0.3617 0.4172 0.6965; neighbours 9 O at 2.34–2.92 Å
La ×2 at 0.4969 0.7307 0.5875; neighbours 9 O at 2.37–2.95 Å
La ×2 at 0.7803 0.4408 0.5217; neighbours 9 O at 2.33–2.92 Å
La ×2 at 0.2134 0.0120 0.6621; neighbours 9 O at 2.35–2.86 Å
La ×2 at 0.6452 0.1263 0.6195; neighbours 9 O at 2.37–3.01 Å
La ×2 at 0.0752 0.7051 0.2673; neighbours 9 O at 2.33–2.95 Å
La ×2 at 0.4953 0.7323 0.0908; neighbours 9 O at 2.37–2.95 Å
La ×2 at 0.9226 0.2974 0.2372; neighbours 9 O at 2.33–2.96 Å
La ×2 at 0.9266 0.8474 0.0490; neighbours 9 O at 2.39–2.91 Å
La ×2 at 0.3636 0.4155 0.1927; neighbours 9 O at 2.34–2.94 Å
La ×2 at 0.6451 0.1285 0.1231; neighbours 9 O at 2.36–2.85 Å
La ×2 at 0.2169 0.5619 0.9822; neighbours 9 O at 2.33–2.96 Å
La ×2 at 0.2163 0.0110 0.1578; neighbours 9 O at 2.36–3.03 Å
Cu ×2 at 0.9285 0.5705 0.6428; neighbours 6 O at 1.88–2.41 Å
Cu ×2 at 0.7851 0.7149 0.4284; neighbours 6 O at 1.86–2.41 Å
Cu ×2 at 0.6426 0.8570 0.7138; neighbours 6 O at 1.86–2.41 Å
Cu ×2 at 0.9287 0.5707 0.1430; neighbours 6 O at 1.88–2.41 Å
Cu ×2 at 0.6427 0.8572 0.2138; neighbours 6 O at 1.86–2.41 Å
Cu ×2 at 0.7850 0.7146 0.9284; neighbours 6 O at 1.86–2.41 Å
O ×2 at 0.7752 0.7106 0.6791; neighbours 2 Cu at 1.88 Å, 4 La at 2.57–2.67 Å
O ×2 at 0.2133 0.6538 0.6252; neighbours 5 La at 2.37–2.92 Å, 1 Cu at 2.41 Å
O ×2 at 0.6493 0.4854 0.6605; neighbours 5 La at 2.34–2.94 Å, 1 Cu at 2.39 Å
O ×2 at 0.8670 0.6450 0.5351; neighbours 2 Cu at 1.88–1.89 Å, 4 La at 2.58–2.66 Å
O ×2 at 0.2952 0.2162 0.6788; neighbours 2 Cu at 1.87–1.90 Å, 4 La at 2.58–2.66 Å
O ×2 at 0.0828 0.4305 0.6061; neighbours 2 Cu at 1.88 Å, 4 La at 2.58–2.68 Å
O ×2 at 0.4953 0.6393 0.4634; neighbours 5 La at 2.33–2.92 Å, 1 Cu at 2.39 Å
O ×2 at 0.9202 0.2114 0.6056; neighbours 5 La at 2.37–2.92 Å, 1 Cu at 2.41 Å
O ×2 at 0.9379 0.9294 0.6773; neighbours 5 La at 2.35–3.03 Å, 1 Cu at 2.41 Å
O ×2 at 0.3486 0.1416 0.5371; neighbours 1 Cu at 1.86 Å, 1 Li at 1.90 Å, 4 La at 2.55–2.60 Å
O ×2 at 0.5630 0.9255 0.6089; neighbours 1 Cu at 1.86 Å, 1 Li at 1.90 Å, 4 La at 2.53–2.62 Å
O ×2 at 0.7813 0.0796 0.4820; neighbours 1 Li at 2.36 Å, 5 La at 2.39–2.86 Å
O ×2 at 0.3615 0.7730 0.2304; neighbours 5 La at 2.33–3.01 Å, 1 Cu at 2.40 Å
O ×2 at 0.0119 0.5034 0.2490; neighbours 2 Cu at 1.88 Å, 4 La at 2.58–2.68 Å
O ×2 at 0.7961 0.7164 0.1773; neighbours 2 Cu at 1.88 Å, 4 La at 2.58–2.66 Å
O ×2 at 0.6403 0.4945 0.1800; neighbours 5 La at 2.34–2.96 Å, 1 Cu at 2.39 Å
O ×2 at 0.2222 0.6451 0.1071; neighbours 5 La at 2.37–2.95 Å, 1 Cu at 2.41 Å
O ×2 at 0.6488 0.2166 0.2505; neighbours 5 La at 2.33–2.95 Å, 1 Cu at 2.39 Å
O ×2 at 0.2750 0.2110 0.1806; neighbours 2 Cu at 1.88–1.90 Å, 4 La at 2.58–2.68 Å
O ×2 at 0.0614 0.4249 0.1082; neighbours 2 Cu at 1.88 Å, 4 La at 2.58–2.67 Å
O ×2 at 0.6352 0.8537 0.9645; neighbours 1 Cu at 1.86 Å, 1 Li at 1.90 Å, 4 La at 2.53–2.61 Å
O ×2 at 0.8461 0.6391 0.0371; neighbours 2 Cu at 1.88–1.90 Å, 4 La at 2.57–2.68 Å
O ×2 at 0.4900 0.9974 0.2508; neighbours 2 Cu at 1.89 Å, 4 La at 2.57–2.66 Å
O ×2 at 0.4959 0.3702 0.0551; neighbours 5 La at 2.33–2.95 Å, 1 Cu at 2.40 Å
O ×2 at 0.9293 0.9389 0.1955; neighbours 5 La at 2.36–2.91 Å, 1 Cu at 2.41 Å
O ×2 at 0.0705 0.7967 0.9125; neighbours 5 La at 2.36–2.96 Å, 1 Cu at 2.41 Å
O ×2 at 0.5792 0.9300 0.1073; neighbours 1 Cu at 1.86 Å, 1 Li at 1.90 Å, 4 La at 2.54–2.59 Å
O ×2 at 0.2112 0.9277 0.0319; neighbours 1 Li at 2.36 Å, 5 La at 2.39–2.85 Å
Volume 648.7 Å³ per formula unit, formation energy −2.945 eV/atom

---

KZn4B3O9
Space group P2/c (No. 13), 34 atoms in the conventional cell
Cell: a = 6.870 Å, b = 4.984 Å, c = 12.527 Å, β = 92.96 °
K ×2 at 0.0000 0.8041 0.2500; neighbours 8 O at 2.83–3.40 Å
Zn ×4 at 0.4890 0.8481 0.1236; neighbours 4 O at 1.93–1.96 Å
Zn ×4 at 0.2085 0.3367 0.0603; neighbours 4 O at 1.90–1.99 Å
B ×4 at 0.1872 0.8483 0.9504; neighbours 3 O at 1.34–1.40 Å
B ×2 at 0.5000 0.3443 0.2500; neighbours 3 O at 1.37 Å
O ×4 at 0.2573 0.1088 0.9344; neighbours 1 B at 1.40 Å, 2 Zn at 1.93–1.99 Å, 1 K at 2.87 Å
O ×4 at 0.9600 0.2519 0.1119; neighbours 1 B at 1.34 Å, 1 Zn at 1.90 Å, 2 K at 2.83–3.25 Å
O ×4 at 0.4082 0.7935 0.6672; neighbours 1 B at 1.37 Å, 2 Zn at 1.96–1.98 Å
O ×2 at 0.5000 0.3792 0.7500; neighbours 1 B at 1.38 Å, 2 Zn at 1.95 Å
O ×4 at 0.2740 0.2939 0.5353; neighbours 1 B at 1.39 Å, 2 Zn at 1.92 Å, 1 K at 3.40 Å
Volume 214.1 Å³ per formula unit, formation energy −2.286 eV/atom


RbMg6BiO8 polymorphs (±2 kcal/mol)

A) Pm, 200.2 Å³ per formula unit, relative energy 0.0 kcal/mol; a = 3.605 Å, b = 4.141 Å, c = 13.469 Å, β = 95.4 °
   Rb: 10 O at 2.68–3.62 Å
   Mg: 5 O at 1.99–2.27 Å
   Bi: 4 O at 2.05–2.48 Å
   O: 1 to 5 Mg at 1.99–2.27 Å, 0 to 4 Rb at 2.68–3.62 Å, 0 to 2 Bi at 2.05–2.48 Å

B) Pm, 225.0 Å³ per formula unit, relative energy 35.0 kcal/mol; a = 7.292 Å, b = 4.146 Å, c = 7.640 Å, β = 103.1 °
   Rb: 6 O at 2.74–3.16 Å
   Mg: 4 to 5 O at 1.93–2.14 Å
   Bi: 4 O at 2.09–2.17 Å
   O: 0 to 2 Bi at 2.09–2.17 Å, 2 to 5 Mg at 1.93–2.14 Å, 0 to 2 Rb at 2.74–3.16 Å